# Crystal structures (computed, machine-learned potential, ±5 kJ/mol per atom)

### Pb
Space group Fm-3m (No. 225), 4 atoms in the conventional cell
Cell: a = 4.907 Å
Pb ×4 at 0.0000 0.0000 0.0000
Volume 29.5 Å³ per formula unit, formation energy 0 kJ/mol

### Pd3Pb
Space group Pm-3m (No. 221), 4 atoms in the conventional cell
Cell: a = 4.012 Å
Pd ×3 at 0.5000 0.0000 0.5000
Pb ×1 at 0.0000 0.0000 0.0000
Volume 64.6 Å³ per formula unit, formation energy -146 kJ/mol

### PdPb2
Space group I4/mcm (No. 140), 12 atoms in the conventional cell
Cell: a = 6.798 Å, c = 5.785 Å
Pd ×4 at 0.0000 0.0000 0.7500
Pb ×8 at 0.8373 0.6627 0.5000
Volume 66.8 Å³ per formula unit, formation energy -72 kJ/mol

### PdPb3
Space group I4/mmm (No. 139), 8 atoms in the conventional cell
Cell: a = 4.678 Å, c = 8.891 Å
Pd ×2 at 0.5000 0.5000 0.5000
Pb ×2 at 0.0000 0.0000 0.5000
Pb ×4 at 0.0000 0.5000 0.2500
Volume 97.3 Å³ per formula unit, formation energy 15 kJ/mol

### PmPd2Pb
Space group Fm-3m (No. 225), 16 atoms in the conventional cell
Cell: a = 6.831 Å
Pm ×4 at 0.0000 0.0000 0.5000
Pd ×8 at 0.2500 0.7500 0.2500
Pb ×4 at 0.0000 0.0000 0.0000
Volume 79.7 Å³ per formula unit, formation energy -305 kJ/mol

### PrPdPb
Space group P-62m (No. 189), 9 atoms in the conventional cell
Cell: a = 7.658 Å, c = 4.094 Å
Pr ×3 at 0.4066 0.4066 0.0000
Pd ×2 at 0.6667 0.3333 0.5000
Pd ×1 at 0.0000 0.0000 0.0000
Pb ×3 at 0.7415 0.7415 0.5000
Volume 69.3 Å³ per formula unit, formation energy -264 kJ/mol

### Pr2Pd2Pb
Space group P4/mbm (No. 127), 10 atoms in the conventional cell
Cell: a = 7.814 Å, c = 3.824 Å
Pr ×4 at 0.3231 0.8231 0.5000
Pd ×4 at 0.8754 0.3754 0.0000
Pb ×2 at 0.5000 0.5000 0.0000
Volume 116.7 Å³ per formula unit, formation energy -445 kJ/mol

### Pd3Pb2S2
Space group R-3m (No. 166), 21 atoms in the conventional cell
Cell: a = 5.885 Å, c = 13.758 Å
Pd ×9 at 0.8333 0.6667 0.1667
Pb ×3 at 0.6667 0.3333 0.8333
Pb ×3 at 0.0000 0.0000 0.0000
S ×6 at 0.6667 0.3333 0.0493
Volume 137.5 Å³ per formula unit, formation energy -296 kJ/mol